# Crystal structures of Rb2LiPr2W4O16 (calculated, ±16 kJ/mol)

A) P1, 333.1 Å³ per formula unit, energy above the lowest 12.9 kJ/mol
   Rb: 12 to 13 O at 2.73–3.70 Å
   Li: 5 O at 1.90–2.44 Å
   Pr: 8 O at 2.30–2.79 Å
   W: 6 O at 1.78–2.22 Å
   O: 1 to 2 W at 1.78–2.22 Å, 1 to 2 Rb at 2.73–3.70 Å, 0 to 1 Li at 1.90–2.44 Å, 0 to 2 Pr at 2.30–2.79 Å

B) P1, 333.1 Å³ per formula unit, energy above the lowest 0.0 kJ/mol
   Rb: 12 to 13 O at 2.78–3.63 Å
   Li: 4 O at 1.89–2.20 Å
   Pr: 8 O at 2.29–2.98 Å
   W: 6 O at 1.78–2.24 Å
   O: 1 to 2 W at 1.78–2.24 Å, 1 to 2 Rb at 2.78–3.63 Å, 0 to 1 Li at 1.89–2.20 Å, 0 to 2 Pr at 2.29–2.98 Å

C) P1, 336.4 Å³ per formula unit, energy above the lowest 20.2 kJ/mol
   Rb: 12 to 13 O at 2.67–3.73 Å
   Li: 4 O at 1.79–2.12 Å
   Pr: 8 O at 2.32–2.81 Å
   W: 6 O at 1.78–2.18 Å
   O: 0 to 1 Li at 1.79–2.12 Å, 1 to 2 W at 1.78–2.18 Å, 1 to 2 Rb at 2.67–3.73 Å, 0 to 2 Pr at 2.32–2.81 Å

# Crystal structures of Rb2LiSb2O4 (±1.4 kcal/mol)

a) P1, 181.0 Å³ per formula unit, energy above the lowest 0.0 kcal/mol; a = 5.654 Å, b = 6.046 Å, c = 6.123 Å, α = 63.4 °, β = 81.9 °, γ = 75.4 °
   Rb: 6 to 7 O at 2.76–3.65 Å
   Li: 3 O at 1.87–2.02 Å
   Sb: 3 O at 1.91–2.28 Å
   O: 0 to 1 Li at 1.87–2.02 Å, 1 to 2 Sb at 1.91–2.28 Å, 3 to 4 Rb at 2.76–3.65 Å
b) P1, 211.9 Å³ per formula unit, energy above the lowest 2.3 kcal/mol; a = 5.629 Å, b = 6.330 Å, c = 6.986 Å, α = 67.8 °, β = 69.5 °, γ = 72.7 °
   Rb: 5 to 6 O at 2.74–3.52 Å
   Li: 3 O at 1.86–1.89 Å
   Sb: 2 to 3 O at 1.90–2.04 Å
   O: 0 to 1 Li at 1.86–1.89 Å, 1 to 2 Sb at 1.90–2.04 Å, 2 to 3 Rb at 2.74–3.52 Å

# Crystal structures of Rb2Mg (±7 meV/atom)

A) C2/m, 180.6 Å³ per formula unit, energy above the lowest 0 meV/atom
   Rb: 3 Mg at 4.08–4.26 Å, 10 Rb at 4.30–5.17 Å
   Rb: 8 Rb at 3.99–5.17 Å, 5 Mg at 4.11–4.37 Å
   Mg: 2 Mg at 3.08 Å, 8 Rb at 4.08–4.37 Å
B) I4/mcm, 173.9 Å³ per formula unit, energy above the lowest 3 meV/atom
   Rb: 4 Mg at 4.12 Å, 11 Rb at 4.23–5.28 Å
   Mg: 2 Mg at 3.48 Å, 8 Rb at 4.12 Å
C) C2/m, 181.4 Å³ per formula unit, energy above the lowest 19 meV/atom
   Rb: 4 Mg at 4.22–4.24 Å, 7 Rb at 4.32–5.05 Å
   Rb: 4 Mg at 3.96 Å, 8 Rb at 4.42–5.05 Å
   Mg: 1 Mg at 3.16 Å, 8 Rb at 3.96–4.24 Å